## GeF2 polymorphs (computed, from a machine-learned potential, ±7 meV/atom)

a) P2_12_12_1, 47.8 Å³ per formula unit, relative energy 0 meV/atom; a = 4.587 Å, b = 5.125 Å, c = 8.135 Å
   Ge (0.263, 0.000, 0.131): 3 F at 1.81–2.07 Å
   F (0.433, 0.763, 0.282): 2 Ge at 1.90–2.07 Å
   F (0.968, 0.084, 0.477): 1 Ge at 1.81 Å
b) Pnma, 48.4 Å³ per formula unit, relative energy 3 meV/atom; a = 8.421 Å, b = 5.237 Å, c = 4.386 Å
   Ge (0.890, 0.750, 0.246): 3 F at 1.80–1.95 Å
   F (0.728, 0.750, 0.514): 1 Ge at 1.80 Å
   F (0.000, 0.500, 0.500): 2 Ge at 1.95 Å


## GeI2 polymorphs (±0.5 kcal/mol)

a) R-3m, 103.8 Å³ per formula unit, relative energy 0.0 kcal/mol
   Ge: 6 I at 2.99 Å
   I: 3 Ge at 2.99 Å

b) P-6m2, 111.6 Å³ per formula unit, relative energy 10.5 kcal/mol
   Ge: 6 I at 3.03 Å
   I: 3 Ge at 3.03 Å


## GeN2F5 polymorphs (±1.2 kcal/mol)

A) Pm, 153.8 Å³ per formula unit, relative energy 0.8 kcal/mol; a = 6.527 Å, b = 5.776 Å, c = 8.158 Å, β = 90.6 °
   Ge: 4 F at 1.68 Å
   N: 0 to 1 F at 1.32 Å
   F: 0 to 1 Ge at 1.68 Å, 0 to 1 N at 1.32 Å
B) P-1, 146.9 Å³ per formula unit, relative energy 0.0 kcal/mol; a = 5.634 Å, b = 6.330 Å, c = 8.295 Å, α = 93.1 °, β = 94.7 °, γ = 93.1 °
   Ge: 4 F at 1.67 Å
   N: 0 to 1 F at 1.33 Å
   F: 0 to 1 Ge at 1.67 Å, 0 to 1 N at 1.33 Å